# Crystal structures (computed, ±0.03 eV per atom)

SiO2
Space group P2/c (No. 13), 54 atoms in the conventional cell
Cell: a = 7.371 Å, b = 8.718 Å, c = 17.142 Å, β = 114.06 °
Si ×4 at 0.2716 0.3458 0.4179
Si ×4 at 0.7091 0.3481 0.8223
Si ×2 at 0.0000 0.5165 0.2500
Si ×4 at 0.6908 0.3974 0.4436
Si ×4 at 0.9333 0.1745 0.9937
O ×4 at 0.7894 0.7793 0.3968
O ×4 at 0.1263 0.2820 0.0263
O ×4 at 0.8604 0.5967 0.6766
O ×4 at 0.4896 0.3035 0.4243
O ×4 at 0.1302 0.3729 0.7178
O ×4 at 0.7218 0.4823 0.0184
O ×4 at 0.1797 0.8027 0.9438
O ×4 at 0.6760 0.4894 0.3600
O ×2 at 0.0000 0.0000 0.5000
O ×2 at 0.5000 0.7086 0.2500
Volume 55.9 Å³ per formula unit, formation energy -9.44 eV per formula unit

RuN6O12
Space group P2_1 (No. 4), 38 atoms in the conventional cell
Cell: a = 7.009 Å, b = 12.984 Å, c = 7.019 Å, β = 113.73 °
Ru ×2 at 0.8122 0.3714 0.1139
N ×2 at 0.8273 0.0636 0.1601
N ×2 at 0.2452 0.3680 0.6637
N ×2 at 0.6535 0.2857 0.9775
N ×2 at 0.0898 0.5754 0.1782
N ×2 at 0.1577 0.3269 0.1060
N ×2 at 0.7289 0.3045 0.4605
O ×2 at 0.0390 0.5125 0.2853
O ×2 at 0.9908 0.6532 0.1052
O ×2 at 0.2520 0.5541 0.1416
O ×2 at 0.3226 0.3090 0.1050
O ×2 at 0.0133 0.3795 0.9617
O ×2 at 0.1006 0.2968 0.2509
O ×2 at 0.7272 0.3899 0.3499
O ×2 at 0.6614 0.3157 0.5923
O ×2 at 0.7947 0.2244 0.4178
O ×2 at 0.9888 0.0871 0.2438
O ×2 at 0.6232 0.4930 0.0004
O ×2 at 0.6435 0.5318 0.8420
Volume 292.4 Å³ per formula unit, formation energy 4.46 eV per formula unit